# Crystal structures (computed, from a machine-learned potential, ±5 kJ/mol per atom)

### NdB7IO15
Space group P2_1/c (No. 14), 96 atoms in the conventional cell
Cell: a = 7.795 Å, b = 16.695 Å, c = 12.504 Å, β = 128.25 °
Nd ×4 at 0.1604 0.8071 0.2825; neighbours 9 O at 2.21–2.66 Å
B ×4 at 0.4793 0.9291 0.7767; neighbours 3 O at 1.36 Å
B ×4 at 0.6790 0.8122 0.9098; neighbours 4 O at 1.41–1.51 Å
B ×4 at 0.7580 0.7876 0.2849; neighbours 4 O at 1.42–1.49 Å
B ×4 at 0.4200 0.8067 0.6527; neighbours 4 O at 1.40–1.50 Å
B ×4 at 0.0503 0.7539 0.0168; neighbours 3 O at 1.36 Å
B ×4 at 0.5486 0.9169 0.2057; neighbours 3 O at 1.34–1.37 Å
B ×4 at 0.5741 0.7447 0.5459; neighbours 3 O at 1.36 Å
I ×4 at 0.8473 0.5397 0.0818; neighbours 1 O at 2.02 Å
O ×4 at 0.6834 0.8607 0.3013; neighbours 2 B at 1.36–1.42 Å
O ×4 at 0.9061 0.7938 0.0251; neighbours 2 B at 1.36–1.46 Å, 1 Nd at 2.54 Å
O ×4 at 0.4208 0.7901 0.5381; neighbours 2 B at 1.37–1.46 Å, 1 Nd at 2.53 Å
O ×4 at 0.6371 0.7172 0.2816; neighbours 3 B at 1.49–1.51 Å
O ×4 at 0.7512 0.7862 0.1653; neighbours 2 B at 1.36–1.46 Å, 1 Nd at 2.58 Å
O ×4 at 0.4064 0.0052 0.7643; neighbours 2 B at 1.34–1.36 Å
O ×4 at 0.3787 0.8878 0.6580; neighbours 2 B at 1.36–1.40 Å
O ×4 at 0.6336 0.8950 0.8998; neighbours 2 B at 1.36–1.41 Å
O ×4 at 0.2515 0.7451 0.1392; neighbours 2 B at 1.36–1.49 Å, 1 Nd at 2.52 Å
O ×4 at 0.0115 0.9516 0.2771; neighbours 1 O at 1.50 Å, 1 I at 2.02 Å, 1 Nd at 2.66 Å
O ×4 at 0.9917 0.7765 0.3975; neighbours 2 B at 1.36–1.47 Å, 1 Nd at 2.53 Å
O ×4 at 0.3361 0.9196 0.3132; neighbours 1 O at 1.42 Å, 1 Nd at 2.21 Å
O ×4 at 0.5328 0.7356 0.4239; neighbours 2 B at 1.36–1.49 Å, 1 Nd at 2.57 Å
O ×4 at 0.1172 0.9432 0.2104; neighbours 2 O at 1.42–1.50 Å, 1 Nd at 2.39 Å
O ×4 at 0.3743 0.8911 0.0782; neighbours 1 B at 1.37 Å
Volume 319.4 Å³ per formula unit, formation energy -5208 kJ/mol

### Li7V3P8O29
Space group Cc (No. 9), 188 atoms in the conventional cell
Cell: a = 16.707 Å, b = 9.658 Å, c = 13.663 Å, β = 90.41 °
Li ×4 at 0.3853 0.7012 0.5607; neighbours 4 O at 1.90–2.14 Å
Li ×4 at 0.3344 0.9986 0.3813; neighbours 4 O at 1.83–2.08 Å
Li ×4 at 0.1608 0.9343 0.0592; neighbours 4 O at 1.89–2.14 Å
Li ×4 at 0.8416 0.9368 0.4390; neighbours 4 O at 1.88–2.05 Å
Li ×4 at 0.6219 0.7299 0.9489; neighbours 5 O at 1.94–2.40 Å
Li ×4 at 0.5466 0.7717 0.4370; neighbours 4 O at 1.92–2.14 Å
Li ×4 at 0.4590 0.7698 0.0585; neighbours 4 O at 1.90–2.19 Å
V ×4 at 0.7852 0.7864 0.2496; neighbours 6 O at 1.79–2.02 Å
V ×4 at 0.7155 0.7168 0.7440; neighbours 6 O at 1.75–2.01 Å
V ×4 at 0.4997 0.9333 0.2470; neighbours 6 O at 1.90–2.03 Å
P ×4 at 0.4560 0.7750 0.8404; neighbours 4 O at 1.49–1.59 Å
P ×4 at 0.3839 0.7075 0.3418; neighbours 4 O at 1.49–1.59 Å
P ×4 at 0.3315 0.0033 0.1235; neighbours 4 O at 1.49–1.57 Å
P ×4 at 0.8427 0.9246 0.6540; neighbours 4 O at 1.49–1.59 Å
P ×4 at 0.1631 0.9333 0.8441; neighbours 4 O at 1.49–1.60 Å
P ×4 at 0.6177 0.7020 0.1599; neighbours 4 O at 1.48–1.58 Å
P ×4 at 0.6680 0.0080 0.3733; neighbours 4 O at 1.48–1.62 Å
P ×4 at 0.5436 0.7764 0.6538; neighbours 4 O at 1.49–1.60 Å
O ×4 at 0.4962 0.7452 0.5636; neighbours 1 P at 1.49 Å, 2 Li at 1.90–1.95 Å
O ×4 at 0.4600 0.7929 0.3436; neighbours 1 P at 1.51 Å, 1 Li at 1.93 Å, 1 V at 2.01 Å
O ×4 at 0.3888 0.6148 0.0654; neighbours 1 P at 1.49 Å, 2 Li at 1.90–1.96 Å
O ×4 at 0.3741 0.7008 0.8409; neighbours 1 P at 1.54 Å, 1 V at 1.94 Å, 1 Li at 1.97 Å
O ×4 at 0.4392 0.9282 0.8262; neighbours 1 P at 1.52 Å, 1 V at 2.00 Å, 1 Li at 2.04 Å
O ×4 at 0.4055 0.9205 0.1580; neighbours 1 P at 1.54 Å, 1 V at 1.99 Å, 1 Li at 2.19 Å
O ×4 at 0.3365 0.8447 0.6636; neighbours 1 P at 1.57 Å, 1 V at 1.93 Å, 1 Li at 2.14 Å
O ×4 at 0.3125 0.8035 0.3218; neighbours 1 P at 1.53 Å, 1 V at 1.94 Å, 1 Li at 2.08 Å
O ×4 at 0.3253 0.0067 0.0146; neighbours 1 P at 1.49 Å, 1 Li at 1.83 Å
O ×4 at 0.2467 0.8730 0.8259; neighbours 1 P at 1.54 Å, 1 V at 1.97 Å, 1 Li at 2.06 Å
O ×4 at 0.2546 0.9351 0.1665; neighbours 1 P at 1.56 Å, 1 V at 1.93 Å, 1 Li at 2.14 Å
O ×4 at 0.3936 0.3919 0.7500; neighbours 2 P at 1.59 Å
O ×4 at 0.8734 0.8770 0.9316; neighbours 1 P at 1.49 Å, 2 Li at 1.88–1.93 Å
O ×4 at 0.8320 0.9178 0.1593; neighbours 1 P at 1.53 Å, 1 V at 1.94 Å, 1 Li at 1.99 Å
O ×4 at 0.1675 0.9096 0.3450; neighbours 1 P at 1.52 Å, 1 V at 2.01 Å, 1 Li at 2.10 Å
O ×4 at 0.1320 0.8772 0.5687; neighbours 1 P at 1.48 Å, 2 Li at 1.89–1.94 Å
O ×4 at 0.7639 0.8481 0.6596; neighbours 1 P at 1.51 Å, 1 V at 1.90 Å
O ×4 at 0.7449 0.9287 0.3461; neighbours 1 P at 1.54 Å, 1 V at 2.02 Å, 1 Li at 2.05 Å
O ×4 at 0.6910 0.7935 0.1868; neighbours 1 P at 1.55 Å, 1 V at 1.79 Å
O ×4 at 0.6243 0.6256 0.4326; neighbours 1 P at 1.49 Å, 2 Li at 1.92 Å
O ×4 at 0.1087 0.1015 0.2507; neighbours 2 P at 1.58 Å
O ×4 at 0.6237 0.7003 0.6529; neighbours 1 P at 1.53 Å, 1 Li at 1.93 Å, 1 V at 1.97 Å
O ×4 at 0.6699 0.8520 0.8078; neighbours 1 P at 1.62 Å, 1 V at 1.75 Å, 1 Li at 2.40 Å
O ×4 at 0.6664 0.9367 0.9743; neighbours 1 P at 1.48 Å, 1 Li at 2.16 Å
O ×4 at 0.5944 0.9254 0.3411; neighbours 1 P at 1.53 Å, 1 V at 2.03 Å, 1 Li at 2.14 Å
O ×4 at 0.5424 0.7870 0.1563; neighbours 1 P at 1.50 Å, 1 Li at 1.93 Å, 1 V at 2.01 Å
O ×4 at 0.4981 0.7127 0.7465; neighbours 2 P at 1.59–1.60 Å
O ×4 at 0.5049 0.7428 0.9288; neighbours 1 P at 1.49 Å, 2 Li at 1.95–1.97 Å
O ×4 at 0.5543 0.9291 0.6735; neighbours 1 P at 1.51 Å, 1 V at 1.90 Å
Volume 551.1 Å³ per formula unit, formation energy -11690 kJ/mol

### SrRu2Sb2
Space group I4/mmm (No. 139), 10 atoms in the conventional cell
Cell: a = 4.440 Å, c = 11.202 Å
Sr ×2 at 0.5000 0.5000 0.5000; neighbours 10 Sb at 3.48–4.09 Å, 8 Ru at 3.57 Å, 4 Sr at 4.44 Å
Sb ×4 at 0.5000 0.5000 0.1346; neighbours 4 Ru at 2.57 Å, 1 Sb at 3.01 Å, 5 Sr at 3.48–4.09 Å
Ru ×4 at 0.0000 0.5000 0.2500; neighbours 4 Sb at 2.57 Å, 4 Ru at 3.14 Å, 4 Sr at 3.57 Å
Volume 110.4 Å³ per formula unit, formation energy -226 kJ/mol
Same arrangement of atoms: UCo2Si2, NdNi2Si2, YFe2Si2, TbFe2Si2

### Sr2Si5N8
Space group Pmn2_1 (No. 31), 30 atoms in the conventional cell
Cell: a = 5.689 Å, b = 6.809 Å, c = 9.305 Å
Sr ×2 at 0.0000 0.1187 0.8678; neighbours 10 N at 2.54–3.22 Å
Sr ×2 at 0.0000 0.1294 0.4994; neighbours 10 N at 2.55–3.37 Å
Si ×2 at 0.0000 0.5983 0.4019; neighbours 4 N at 1.66–1.77 Å
Si ×2 at 0.0000 0.5804 0.9612; neighbours 4 N at 1.66–1.76 Å
Si ×2 at 0.0000 0.9454 0.1774; neighbours 4 N at 1.71–1.72 Å
Si ×4 at 0.2521 0.3325 0.1831; neighbours 4 N at 1.68–1.77 Å
N ×2 at 0.0000 0.5728 0.7717; neighbours 3 Si at 1.76 Å, 1 Sr at 3.22 Å
N ×2 at 0.0000 0.8258 0.3385; neighbours 2 Si at 1.66–1.71 Å, 3 Sr at 2.55–2.88 Å
N ×2 at 0.0000 0.4130 0.2738; neighbours 3 Si at 1.74–1.75 Å, 1 Sr at 2.85 Å
N ×4 at 0.2494 0.5558 0.5112; neighbours 3 Si at 1.76 Å, 2 Sr at 2.95–3.23 Å
N ×4 at 0.2486 0.0865 0.1720; neighbours 2 Si at 1.68–1.71 Å, 4 Sr at 2.61–3.37 Å
N ×2 at 0.5000 0.1895 0.5209; neighbours 2 Si at 1.66–1.72 Å, 3 Sr at 2.54–2.88 Å
Volume 180.2 Å³ per formula unit, formation energy -1951 kJ/mol

### MoSiO4
Space group Ia-3d (No. 230), 144 atoms in the conventional cell
Cell: a = 11.243 Å
Si ×24 at 0.0000 0.2500 0.8750; neighbours 4 O at 1.63 Å
Mo ×24 at 0.0000 0.2500 0.6250; neighbours 8 O at 2.14–2.16 Å
O ×96 at 0.0892 0.1862 0.2807; neighbours 1 Si at 1.63 Å, 2 Mo at 2.14–2.16 Å
Volume 59.2 Å³ per formula unit, formation energy -1277 kJ/mol
Same arrangement of atoms: WSiO4, SnSiO4, CrSiO4, VSiO4

### DyCo4In
Space group F-43m (No. 216), 24 atoms in the conventional cell
Cell: a = 7.052 Å
Dy ×4 at 0.5000 0.0000 0.0000; neighbours 12 Co at 2.92 Å, 4 In at 3.05 Å
In ×4 at 0.2500 0.7500 0.2500; neighbours 12 Co at 2.92 Å, 4 Dy at 3.05 Å
Co ×16 at 0.6246 0.1246 0.6246; neighbours 6 Co at 2.49 Å, 3 In at 2.92 Å, 3 Dy at 2.92 Å
Volume 87.7 Å³ per formula unit, formation energy -109 kJ/mol
Same arrangement of atoms: LaGdAl4, PrYNi4, TbNi4Au, Be4TiTa